Crystal structures (calculated, ±0.03 eV/atom)

### Sr2CuB2O6
Space group P2_1/c (No. 14), 22 atoms in the conventional cell
Cell: a = 5.703 Å, b = 8.790 Å, c = 6.001 Å, β = 116.96 °
Sr ×4 at 0.3285 0.6053 0.1591
Cu ×2 at 0.0000 0.5000 0.5000
B ×4 at 0.1973 0.2483 0.8404
O ×4 at 0.0363 0.6869 0.6845
O ×4 at 0.5882 0.6622 0.6153
O ×4 at 0.7927 0.5935 0.1798
Volume 134.1 Å³ per formula unit, formation energy -2.734 eV/atom

---

### Sr2CuB2O6
Space group Pnma (No. 62), 88 atoms in the conventional cell
Cell: a = 7.558 Å, b = 10.793 Å, c = 13.473 Å
Sr ×4 at 0.3843 0.7500 0.9540
Sr ×8 at 0.6628 0.9758 0.7834
Sr ×4 at 0.5000 0.0000 0.5000
Cu ×4 at 0.5290 0.7500 0.2009
Cu ×4 at 0.8129 0.7500 0.9276
B ×8 at 0.6281 0.9357 0.0668
B ×4 at 0.9905 0.7500 0.7866
B ×4 at 0.9331 0.2500 0.8729
O ×8 at 0.5568 0.1410 0.3341
O ×8 at 0.1967 0.8955 0.5229
O ×8 at 0.8003 0.5353 0.6134
O ×8 at 0.0183 0.3741 0.6049
O ×4 at 0.0778 0.7500 0.6994
O ×8 at 0.0610 0.6413 0.1843
O ×4 at 0.0741 0.7500 0.0273
Volume 137.4 Å³ per formula unit, formation energy -2.721 eV/atom

---

### SrCu2B2O6
Space group I4/mcm (No. 140), 44 atoms in the conventional cell
Cell: a = 9.000 Å, c = 6.574 Å
Sr ×4 at 0.0000 0.0000 0.7500
Cu ×8 at 0.1142 0.6142 0.5000
B ×8 at 0.7952 0.2952 0.0000
O ×16 at 0.6729 0.3547 0.5000
O ×8 at 0.9022 0.5978 0.5000
Volume 133.1 Å³ per formula unit, formation energy -2.216 eV/atom

---

### CuTbB5O10
Space group Ibam (No. 72), 68 atoms in the conventional cell
Cell: a = 6.251 Å, b = 8.427 Å, c = 12.714 Å
Tb ×4 at 0.0000 0.0000 0.2500
Cu ×4 at 0.0000 0.0000 0.0000
B ×4 at 0.5000 0.0000 0.2500
B ×16 at 0.8844 0.6888 0.5977
O ×16 at 0.6487 0.9063 0.8145
O ×8 at 0.3487 0.8800 0.5000
O ×16 at 0.4416 0.6588 0.6088
Volume 167.4 Å³ per formula unit, formation energy -2.712 eV/atom

---

Crystal structures (±0.05 eV/atom)

### CuTb2B8O16
Space group P2_1/c (No. 14), 54 atoms in the conventional cell
Cell: a = 10.223 Å, b = 8.345 Å, c = 6.194 Å, β = 90.51 °
Tb ×4 at 0.3176 0.9862 0.0092; neighbours 9 O at 2.29–3.22 Å
Cu ×2 at 0.0000 0.5000 0.5000; neighbours 6 O at 1.94–2.38 Å
B ×4 at 0.3061 0.9936 0.5096; neighbours 4 O at 1.45–1.48 Å
B ×4 at 0.1298 0.1931 0.6230; neighbours 3 O at 1.33–1.39 Å
B ×4 at 0.4994 0.3184 0.8904; neighbours 3 O at 1.34–1.40 Å
B ×4 at 0.8864 0.3129 0.1137; neighbours 3 O at 1.34–1.39 Å
O ×4 at 0.8675 0.3398 0.5553; neighbours 1 B at 1.34 Å, 1 Cu at 1.94 Å, 1 Tb at 2.29 Å
O ×4 at 0.7613 0.5964 0.8386; neighbours 2 B at 1.39–1.45 Å, 1 Tb at 2.47 Å
O ×4 at 0.0087 0.3784 0.1529; neighbours 2 B at 1.38 Å, 1 Cu at 2.38 Å
O ×4 at 0.6247 0.3780 0.8484; neighbours 2 B at 1.40–1.48 Å, 2 Tb at 2.47–3.22 Å
O ×4 at 0.3954 0.0770 0.3629; neighbours 2 B at 1.38–1.47 Å, 1 Tb at 2.44 Å
O ×4 at 0.4865 0.1639 0.9448; neighbours 1 B at 1.34 Å, 2 Tb at 2.31–2.38 Å
O ×4 at 0.1432 0.3457 0.5630; neighbours 1 B at 1.33 Å, 1 Cu at 1.99 Å, 1 Tb at 2.29 Å
O ×4 at 0.7803 0.4135 0.1449; neighbours 2 B at 1.39–1.46 Å, 1 Tb at 2.45 Å
Volume 264.2 Å³ per formula unit, formation energy -2.851 eV/atom

### Cu9Ti2B6O22
Space group P-1 (No. 2), 78 atoms in the conventional cell
Cell: a = 7.243 Å, b = 10.596 Å, c = 11.384 Å, α = 104.50 °, β = 96.25 °, γ = 90.50 °
Ti ×2 at 0.8818 0.9130 0.0691; neighbours 6 O at 1.83–2.24 Å
Ti ×2 at 0.6132 0.1031 0.9531; neighbours 6 O at 1.85–2.13 Å
Cu ×2 at 0.9444 0.2105 0.6903; neighbours 4 O at 1.88–2.05 Å
Cu ×2 at 0.4252 0.2187 0.7118; neighbours 4 O at 1.88–1.99 Å
Cu ×2 at 0.0838 0.7650 0.8634; neighbours 5 O at 1.93–2.21 Å
Cu ×2 at 0.8648 0.5030 0.6114; neighbours 4 O at 1.94–1.97 Å
Cu ×2 at 0.1830 0.3586 0.9815; neighbours 4 O at 1.91–1.96 Å
Cu ×2 at 0.3812 0.5017 0.6125; neighbours 4 O at 1.90–1.96 Å
Cu ×2 at 0.2372 0.0041 0.5147; neighbours 4 O at 1.90–1.94 Å
Cu ×2 at 0.3363 0.6282 0.0065; neighbours 4 O at 1.93–1.97 Å
Cu ×2 at 0.3712 0.2338 0.2079; neighbours 4 O at 1.87–2.17 Å
B ×2 at 0.1810 0.2623 0.4824; neighbours 3 O at 1.36–1.38 Å
B ×2 at 0.4936 0.9358 0.6967; neighbours 3 O at 1.34–1.40 Å
B ×2 at 0.0357 0.0756 0.3143; neighbours 3 O at 1.34–1.38 Å
B ×2 at 0.3306 0.7440 0.5332; neighbours 3 O at 1.35–1.41 Å
B ×2 at 0.5707 0.4960 0.7933; neighbours 3 O at 1.35–1.39 Å
B ×2 at 0.9418 0.5057 0.2084; neighbours 3 O at 1.36–1.38 Å
O ×2 at 0.9251 0.0599 0.2086; neighbours 1 B at 1.34 Å, 1 Ti at 1.92 Å, 1 Cu at 2.21 Å
O ×2 at 0.8911 0.7998 0.6351; neighbours 2 B at 1.38 Å
O ×2 at 0.0669 0.9775 0.3709; neighbours 1 B at 1.36 Å, 2 Cu at 1.90–1.94 Å
O ×2 at 0.4459 0.3990 0.7278; neighbours 1 B at 1.37 Å, 2 Cu at 1.88–1.93 Å
O ×2 at 0.8123 0.6054 0.4928; neighbours 1 B at 1.36 Å, 2 Cu at 1.90–1.94 Å
O ×2 at 0.6471 0.2465 0.0917; neighbours 1 Ti at 1.89 Å, 2 Cu at 1.95–1.97 Å
O ×2 at 0.9461 0.3998 0.2586; neighbours 1 B at 1.38 Å, 2 Cu at 1.93–1.97 Å
O ×2 at 0.2391 0.1930 0.5648; neighbours 1 B at 1.36 Å, 2 Cu at 1.94–1.99 Å
O ×2 at 0.8307 0.7631 0.9171; neighbours 3 Cu at 1.93–2.00 Å, 1 Ti at 2.03 Å
O ×2 at 0.3677 0.0498 0.9564; neighbours 3 Ti at 1.86–2.13 Å
O ×2 at 0.4509 0.8037 0.6393; neighbours 2 B at 1.40 Å, 1 Cu at 2.17 Å
O ×2 at 0.2362 0.8167 0.4660; neighbours 1 B at 1.35 Å, 2 Cu at 1.92–2.05 Å
O ×2 at 0.4214 0.7773 0.1404; neighbours 1 Ti at 1.85 Å, 2 Cu at 1.90–1.94 Å
O ×2 at 0.8784 0.0810 0.9828; neighbours 3 Ti at 1.90–2.24 Å, 1 Cu at 2.06 Å
O ×2 at 0.8443 0.5032 0.0991; neighbours 1 B at 1.36 Å, 2 Cu at 1.91–1.97 Å
O ×2 at 0.0573 0.6067 0.2795; neighbours 1 B at 1.38 Å, 2 Cu at 1.88–1.95 Å
O ×2 at 0.5791 0.9680 0.3485; neighbours 1 B at 1.34 Å, 2 Cu at 1.90–1.92 Å
O ×2 at 0.9055 0.7888 0.1559; neighbours 1 Ti at 1.83 Å, 2 Cu at 1.96 Å
O ×2 at 0.5953 0.5862 0.7262; neighbours 1 B at 1.39 Å, 2 Cu at 1.87–1.96 Å
O ×2 at 0.6187 0.9504 0.7974; neighbours 1 B at 1.36 Å, 1 Cu at 1.94 Å, 1 Ti at 2.08 Å
O ×2 at 0.6788 0.3880 0.4961; neighbours 1 B at 1.35 Å, 2 Cu at 1.92–1.95 Å
O ×2 at 0.6474 0.5088 0.9093; neighbours 1 B at 1.35 Å, 2 Cu at 1.93–1.95 Å
Volume 420.1 Å³ per formula unit, formation energy -1.919 eV/atom

### Tl4Cu3B18O44
Space group P1 (No. 1), 69 atoms in the conventional cell
Cell: a = 8.420 Å, b = 10.222 Å, c = 12.924 Å, α = 88.66 °, β = 72.50 °, γ = 88.42 °
Tl: neighbours 4 to 6 O at 2.57–3.12 Å
Cu: neighbours 4 O at 1.91–2.07 Å
B: neighbours 3 to 4 O at 1.33–1.55 Å
O: neighbours 0 to 2 B at 1.33–1.55 Å, 0 to 2 Cu at 1.91–2.07 Å, 0 to 2 Tl at 2.57–3.12 Å, 0 to 2 O at 1.21–1.44 Å
Volume 1060.4 Å³ per formula unit, formation energy -1.747 eV/atom

### Rh18CuZn10B8
Space group P4/mbm (No. 127), 74 atoms in the conventional cell
Cell: a = 17.628 Å, c = 2.854 Å
Zn ×4 at 0.0508 0.5508 0.0000; neighbours 4 Zn at 2.53–2.94 Å, 2 B at 2.57 Å, 8 Rh at 2.61–2.79 Å
Zn ×8 at 0.5315 0.6867 0.0000; neighbours 10 Rh at 2.72–2.84 Å, 2 Zn at 2.85 Å
Zn ×4 at 0.7103 0.2103 0.0000; neighbours 8 Rh at 2.65–2.69 Å, 3 Zn at 2.85–3.01 Å
Zn ×4 at 0.1688 0.6688 0.0000; neighbours 8 Rh at 2.55 Å, 4 Zn at 2.85–3.01 Å
Cu ×2 at 0.5000 0.5000 0.0000; neighbours 8 Rh at 2.54 Å, 2 Cu at 2.85 Å
B ×8 at 0.8341 0.5390 0.0000; neighbours 6 Rh at 2.10–2.19 Å, 1 Zn at 2.57 Å
B ×8 at 0.6657 0.6229 0.0000; neighbours 6 Rh at 2.10–2.22 Å
Rh ×8 at 0.7562 0.5884 0.5000; neighbours 4 B at 2.16–2.22 Å, 4 Zn at 2.65–2.83 Å, 6 Rh at 2.70–2.86 Å
Rh ×8 at 0.5482 0.8250 0.5000; neighbours 2 B at 2.10 Å, 6 Zn at 2.56–2.84 Å, 6 Rh at 2.70–3.16 Å
Rh ×8 at 0.6605 0.7117 0.5000; neighbours 2 B at 2.12 Å, 6 Zn at 2.55–2.72 Å, 6 Rh at 2.75–3.19 Å
Rh ×8 at 0.5988 0.5673 0.5000; neighbours 2 B at 2.10 Å, 2 Cu at 2.54 Å, 4 Zn at 2.73–2.81 Å, 6 Rh at 2.77–2.98 Å
Rh ×4 at 0.5817 0.0817 0.5000; neighbours 4 B at 2.19 Å, 4 Zn at 2.79 Å, 6 Rh at 2.82–2.86 Å
Volume 443.3 Å³ per formula unit, formation energy -0.424 eV/atom
Same arrangement of atoms: CoRh18Zn10B8, CrRh18Zn10B8, Rh18Zn10B8Ge, Rh18Zn10AlB8